Polymorphs of Eu2SeO2 (calculated, ±3 kJ/mol)

a) P-3m1, 89.7 Å³ per formula unit, relative energy 0.0 kJ/mol
   Eu: 4 O at 2.31 Å, 3 Se at 2.99 Å
   Se: 6 Eu at 2.99 Å
   O: 4 Eu at 2.31 Å

b) I4/mmm, 90.1 Å³ per formula unit, relative energy 19.7 kJ/mol
   Eu: 4 O at 2.25 Å, 4 Se at 3.30 Å
   Se: 8 Eu at 3.30 Å
   O: 4 Eu at 2.25 Å